# Crystal structures of LiVP3O9 (calculated, ±2 kcal/mol)

A) Cc, 176.9 Å³ per formula unit, relative energy 17.9 kcal/mol
   Li: 3 O at 1.91–2.03 Å
   V: 6 O at 2.09–2.19 Å
   P: 4 O at 1.47–1.59 Å
   O: 1 to 2 P at 1.47–1.59 Å, 0 to 1 V at 2.09–2.19 Å, 0 to 1 Li at 1.91–2.03 Å
B) P2_12_12_1, 154.8 Å³ per formula unit, relative energy 0.0 kcal/mol
   Li: 6 O at 2.02–2.41 Å
   V: 6 O at 2.10–2.15 Å
   P: 4 O at 1.48–1.60 Å
   O: 1 to 2 P at 1.48–1.60 Å, 0 to 1 Li at 2.02–2.41 Å, 0 to 1 V at 2.10–2.15 Å
C) Pbcm, 200.9 Å³ per formula unit, relative energy 19.9 kcal/mol
   Li: 4 O at 1.99–2.30 Å
   V: 6 O at 2.10–2.17 Å
   P: 4 O at 1.48–1.60 Å
   O: 1 to 2 P at 1.48–1.60 Å, 0 to 1 V at 2.10–2.17 Å, 0 to 1 Li at 1.99–2.30 Å
D) P2_1, 163.3 Å³ per formula unit, relative energy 22.9 kcal/mol
   Li: 3 to 4 O at 1.96–2.12 Å
   V: 6 O at 2.09–2.25 Å
   P: 4 O at 1.48–1.62 Å
   O: 1 to 2 P at 1.48–1.62 Å, 0 to 1 V at 2.09–2.25 Å, 0 to 2 Li at 1.96–2.12 Å


# Relaxed crystal structures (±0.03 eV/atom)

V6P7O24
Space group P2_1 (No. 4), 74 atoms in the conventional cell
Cell: a = 5.211 Å, b = 26.267 Å, c = 6.464 Å, β = 106.57 °
V ×2 at 0.1692 0.4534 0.1799
V ×2 at 0.1817 0.0474 0.1979
V ×2 at 0.1025 0.3141 0.7637
V ×2 at 0.1098 0.1870 0.7794
V ×2 at 0.2139 0.9008 0.5968
V ×2 at 0.2023 0.5993 0.5785
P ×2 at 0.2329 0.3310 0.2898
P ×2 at 0.2417 0.1686 0.3084
P ×2 at 0.3415 0.8911 0.1318
P ×2 at 0.3271 0.6086 0.1119
P ×2 at 0.4649 0.7513 0.4149
P ×2 at 0.2876 0.4765 0.6917
P ×2 at 0.2961 0.0228 0.7120
O ×2 at 0.0489 0.3329 0.4385
O ×2 at 0.0528 0.1657 0.4501
O ×2 at 0.1247 0.4492 0.4897
O ×2 at 0.1349 0.0495 0.5083
O ×2 at 0.1716 0.8726 0.2751
O ×2 at 0.1532 0.6233 0.2557
O ×2 at 0.1707 0.7545 0.2981
O ×2 at 0.1065 0.3078 0.0733
O ×2 at 0.1302 0.1965 0.1025
O ×2 at 0.1359 0.4782 0.8595
O ×2 at 0.1393 0.0192 0.8770
O ×2 at 0.1679 0.9030 0.9064
O ×2 at 0.1530 0.5958 0.8858
O ×2 at 0.3747 0.3810 0.2814
O ×2 at 0.3843 0.1187 0.2953
O ×2 at 0.4785 0.2953 0.4159
O ×2 at 0.4971 0.2013 0.4551
O ×2 at 0.4415 0.9453 0.2251
O ×2 at 0.4373 0.5535 0.1963
O ×2 at 0.3434 0.2539 0.7222
O ×2 at 0.5865 0.4719 0.3280
O ×2 at 0.5969 0.0273 0.3475
O ×2 at 0.5775 0.8578 0.1450
O ×2 at 0.5522 0.6437 0.1235
Volume 424.0 Å³ per formula unit, formation energy -2.489 eV/atom

---

VPO4
Space group C2/c (No. 15), 96 atoms in the conventional cell
Cell: a = 15.698 Å, b = 5.096 Å, c = 15.700 Å, β = 117.50 °
V ×8 at 0.1016 0.3041 0.4703
V ×4 at 0.2500 0.7500 0.5000
V ×4 at 0.0000 0.6712 0.7500
P ×8 at 0.2337 0.2522 0.3618
P ×8 at 0.0069 0.7856 0.1234
O ×8 at 0.7074 0.5536 0.5479
O ×8 at 0.4585 0.2408 0.4512
O ×8 at 0.9003 0.6825 0.0759
O ×8 at 0.7176 0.0031 0.5785
O ×8 at 0.0587 0.6138 0.2105
O ×8 at 0.0088 0.9179 0.6429
O ×8 at 0.8689 0.7449 0.6452
O ×8 at 0.7412 0.1957 0.7755
Volume 69.6 Å³ per formula unit, formation energy -2.403 eV/atom

---

V9P16O56
Space group P1 (No. 1), 81 atoms in the conventional cell
Cell: a = 9.728 Å, b = 10.536 Å, c = 12.313 Å, α = 112.73 °, β = 95.65 °, γ = 111.22 °
V: neighbours 6 O at 1.70–2.27 Å, 0 to 2 V at 2.83 Å
P: neighbours 4 O at 1.44–1.62 Å
O: neighbours 1 to 2 P at 1.44–1.62 Å, 0 to 2 V at 1.70–2.27 Å
Volume 1042.6 Å³ per formula unit, formation energy -2.417 eV/atom

---

V3P2O20
Space group Pc (No. 7), 50 atoms in the conventional cell
Cell: a = 6.100 Å, b = 16.212 Å, c = 9.530 Å, β = 127.81 °
V ×2 at 0.5284 0.5021 0.5404
V ×2 at 0.4574 0.0038 0.4460
V ×2 at 0.8642 0.7490 0.8683
P ×2 at 0.9558 0.5609 0.9689
P ×2 at 0.0382 0.9352 0.0253
O ×2 at 0.8044 0.3430 0.8087
O ×2 at 0.0989 0.1297 0.0875
O ×2 at 0.7441 0.5464 0.7708
O ×2 at 0.2475 0.9539 0.2217
O ×2 at 0.2290 0.4821 0.5444
O ×2 at 0.7580 0.0252 0.4441
O ×2 at 0.8530 0.4711 0.5697
O ×2 at 0.1335 0.0332 0.4198
O ×2 at 0.4188 0.5769 0.4067
O ×2 at 0.5778 0.9325 0.5884
O ×2 at 0.4109 0.4063 0.4169
O ×2 at 0.5553 0.1039 0.5523
O ×2 at 0.5307 0.7483 0.7453
O ×2 at 0.5729 0.7546 0.4734
O ×2 at 0.3757 0.7534 0.4683
O ×2 at 0.9178 0.7507 0.7173
O ×2 at 0.0070 0.6549 0.0008
O ×2 at 0.0079 0.8405 0.0086
O ×2 at 0.9430 0.8469 0.4356
O ×2 at 0.9699 0.6515 0.4696
Volume 372.3 Å³ per formula unit, formation energy -1.480 eV/atom

---

VP2O7
Space group P1 (No. 1), 20 atoms in the conventional cell
Cell: a = 4.245 Å, b = 7.938 Å, c = 8.186 Å, α = 73.47 °, β = 77.39 °, γ = 76.51 °
V ×1 at 0.7192 0.2741 0.7645
V ×1 at 0.2645 0.7228 0.2397
P ×1 at 0.3118 0.7053 0.6490
P ×1 at 0.6592 0.8348 0.8332
P ×1 at 0.8086 0.1789 0.3895
P ×1 at 0.3573 0.1691 0.1582
O ×1 at 0.0929 0.2761 0.7621
O ×1 at 0.8770 0.7495 0.2320
O ×1 at 0.5300 0.5309 0.6963
O ×1 at 0.7310 0.0126 0.8199
O ×1 at 0.3860 0.5104 0.2953
O ×1 at 0.2878 0.9987 0.1526
O ×1 at 0.5299 0.2832 0.0059
O ×1 at 0.6977 0.2749 0.5284
O ×1 at 0.4693 0.7400 0.9918
O ×1 at 0.2189 0.7717 0.4742
O ×1 at 0.5274 0.1327 0.3252
O ×1 at 0.0146 0.2878 0.2231
O ×1 at 0.4761 0.8562 0.6746
O ×1 at 0.9924 0.7026 0.7922
Volume 126.9 Å³ per formula unit, formation energy -2.251 eV/atom

---

VPO5
Space group Cc (No. 9), 28 atoms in the conventional cell
Cell: a = 7.256 Å, b = 6.828 Å, c = 7.240 Å, β = 115.69 °
V ×4 at 0.2107 0.7301 0.4612
P ×4 at 0.0029 0.8715 0.7523
O ×4 at 0.6596 0.5051 0.9191
O ×4 at 0.3416 0.4932 0.5827
O ×4 at 0.9041 0.2594 0.3549
O ×4 at 0.1163 0.2607 0.1674
O ×4 at 0.0201 0.6486 0.2703
Volume 80.8 Å³ per formula unit, formation energy -2.415 eV/atom


# Crystal structures of LiV3P6O20 (±5 kcal/mol)

A) P1, 412.3 Å³ per formula unit, energy above the lowest 0.0 kcal/mol
   Li: 4 O at 1.94–2.44 Å
   V: 5 to 6 O at 1.86–2.21 Å
   P: 4 O at 1.47–1.62 Å
   O: 1 to 2 P at 1.47–1.62 Å, 0 to 2 V at 1.86–2.21 Å, 0 to 1 Li at 1.94–2.44 Å

B) P2_1, 404.7 Å³ per formula unit, energy above the lowest 2.3 kcal/mol
   Li: 3 O at 1.98–2.01 Å
   V: 5 to 6 O at 1.87–2.34 Å
   P: 4 O at 1.48–1.62 Å
   O: 1 to 2 P at 1.48–1.62 Å, 0 to 2 V at 1.87–2.34 Å, 0 to 1 Li at 1.98–2.01 Å


# Relaxed crystal structures (±5 kJ/mol per atom)

### Li6V3P8O29
Space group Cc (No. 9), 184 atoms in the conventional cell
Cell: a = 16.596 Å, b = 9.629 Å, c = 13.840 Å, β = 92.90 °
Li ×4 at 0.5576 0.2123 0.0473; neighbours 4 O at 1.92–2.26 Å
Li ×4 at 0.6143 0.2775 0.5632; neighbours 4 O at 1.86–2.02 Å
Li ×4 at 0.8382 0.0741 0.0583; neighbours 4 O at 1.91–2.19 Å
Li ×4 at 0.3169 0.9857 0.6017; neighbours 4 O at 1.83–2.41 Å
Li ×4 at 0.4581 0.2382 0.4354; neighbours 4 O at 1.91–2.03 Å
Li ×4 at 0.4868 0.4509 0.0026; neighbours 4 O at 1.91–2.25 Å
V ×4 at 0.7203 0.7332 0.2482; neighbours 6 O at 1.79–2.00 Å
V ×4 at 0.2833 0.2665 0.7456; neighbours 6 O at 1.84–2.03 Å
V ×4 at 0.5027 0.0756 0.2617; neighbours 6 O at 1.80–1.98 Å
P ×4 at 0.5427 0.2264 0.8396; neighbours 4 O at 1.48–1.58 Å
P ×4 at 0.6233 0.3081 0.3532; neighbours 4 O at 1.47–1.59 Å
P ×4 at 0.6618 0.0178 0.1339; neighbours 4 O at 1.48–1.57 Å
P ×4 at 0.1445 0.0537 0.6671; neighbours 4 O at 1.48–1.60 Å
P ×4 at 0.8513 0.0526 0.8382; neighbours 4 O at 1.50–1.59 Å
P ×4 at 0.3931 0.3028 0.1603; neighbours 4 O at 1.48–1.59 Å
P ×4 at 0.3350 0.0159 0.3661; neighbours 4 O at 1.47–1.57 Å
P ×4 at 0.4528 0.2103 0.6521; neighbours 4 O at 1.49–1.60 Å
O ×4 at 0.4996 0.2479 0.5664; neighbours 1 P at 1.49 Å, 2 Li at 1.91–1.93 Å
O ×4 at 0.5458 0.2188 0.3444; neighbours 1 P at 1.55 Å, 1 V at 1.91 Å, 1 Li at 1.98 Å
O ×4 at 0.5832 0.3958 0.0940; neighbours 1 P at 1.48 Å, 2 Li at 1.92–2.06 Å
O ×4 at 0.6312 0.2450 0.8253; neighbours 1 P at 1.50 Å, 1 V at 1.88 Å
O ×4 at 0.5243 0.0686 0.8411; neighbours 1 P at 1.55 Å, 1 V at 1.80 Å
O ×4 at 0.6017 0.0683 0.2072; neighbours 1 P at 1.54 Å, 1 V at 1.84 Å
O ×4 at 0.6757 0.1398 0.6484; neighbours 1 P at 1.55 Å, 1 V at 1.96 Å, 1 Li at 2.02 Å
O ×4 at 0.6976 0.2233 0.3275; neighbours 1 P at 1.53 Å, 1 V at 1.87 Å
O ×4 at 0.6328 0.0571 0.0345; neighbours 1 P at 1.48 Å, 1 Li at 1.96 Å
O ×4 at 0.7695 0.1239 0.8217; neighbours 1 P at 1.53 Å, 1 V at 1.87 Å
O ×4 at 0.7443 0.0891 0.1636; neighbours 1 P at 1.57 Å, 1 V at 1.89 Å, 1 Li at 2.19 Å
O ×4 at 0.1114 0.0756 0.7724; neighbours 2 P at 1.59 Å
O ×4 at 0.1298 0.1262 0.9493; neighbours 1 P at 1.47 Å, 1 Li at 1.86 Å
O ×4 at 0.1597 0.1020 0.1608; neighbours 1 P at 1.52 Å, 1 Li at 1.91 Å, 1 V at 1.99 Å
O ×4 at 0.8439 0.1020 0.3255; neighbours 1 P at 1.50 Å, 1 V at 1.93 Å
O ×4 at 0.8928 0.0987 0.5777; neighbours 1 P at 1.48 Å, 2 Li at 1.91–1.98 Å
O ×4 at 0.2273 0.1260 0.6653; neighbours 1 P at 1.54 Å, 1 V at 1.96 Å, 1 Li at 2.22 Å
O ×4 at 0.2580 0.0912 0.3201; neighbours 1 P at 1.57 Å, 1 V at 1.79 Å
O ×4 at 0.3161 0.2158 0.1668; neighbours 1 P at 1.53 Å, 1 V at 2.00 Å, 1 Li at 2.14 Å
O ×4 at 0.8932 0.9065 0.4329; neighbours 1 P at 1.50 Å, 3 Li at 1.95–2.25 Å
O ×4 at 0.4070 0.3910 0.2568; neighbours 2 P at 1.59 Å
O ×4 at 0.3680 0.2713 0.6448; neighbours 1 P at 1.52 Å, 1 Li at 1.96 Å, 1 V at 2.03 Å
O ×4 at 0.3368 0.1259 0.8127; neighbours 1 P at 1.55 Å, 1 V at 1.84 Å
O ×4 at 0.3317 0.9963 0.9719; neighbours 1 P at 1.47 Å, 1 Li at 1.83 Å
O ×4 at 0.4061 0.1062 0.3361; neighbours 1 P at 1.54 Å, 1 V at 1.97 Å, 1 Li at 2.03 Å
O ×4 at 0.4660 0.2047 0.1623; neighbours 1 P at 1.53 Å, 1 V at 1.93 Å, 1 Li at 2.26 Å
O ×4 at 0.4959 0.2823 0.7448; neighbours 2 P at 1.58 Å
O ×4 at 0.5129 0.2937 0.9266; neighbours 1 P at 1.48 Å, 2 Li at 1.91–1.96 Å
O ×4 at 0.4467 0.0553 0.6709; neighbours 1 P at 1.52 Å, 1 V at 1.98 Å, 1 Li at 2.41 Å
Volume 552.2 Å³ per formula unit, formation energy −11234 kJ/mol

### CrRuIr
Space group F-43m (No. 216), 12 atoms in the conventional cell
Cell: a = 5.781 Å
Cr ×4 at 0.2500 0.7500 0.7500; neighbours 4 Ru at 2.50 Å, 6 Ir at 2.89 Å
Ir ×4 at 0.7500 0.2500 0.2500; neighbours 4 Ru at 2.50 Å, 6 Cr at 2.89 Å
Ru ×4 at 0.5000 0.5000 0.0000; neighbours 4 Cr at 2.50 Å, 4 Ir at 2.50 Å
Volume 48.3 Å³ per formula unit, formation energy 212 kJ/mol
Same arrangement of atoms: FePtSb, MgPdSb, LiCaAs, LiMgP

### La2Co14B
Space group P4_2/mnm (No. 136), 68 atoms in the conventional cell
Cell: a = 8.635 Å, c = 11.885 Å
La ×4 at 0.7250 0.2750 0.5000; neighbours 16 Co at 2.98–3.29 Å, 2 B at 3.13 Å, 4 La at 3.78–5.17 Å
La ×4 at 0.1416 0.1416 0.5000; neighbours 1 B at 2.88 Å, 16 Co at 2.99–3.33 Å, 5 La at 3.46–5.17 Å
Co ×4 at 0.5000 0.0000 0.5000; neighbours 8 Co at 2.48–2.51 Å, 4 La at 3.07–3.33 Å
Co ×4 at 0.0000 0.0000 0.1153; neighbours 2 B at 2.03 Å, 9 Co at 2.40–2.74 Å, 2 La at 3.07 Å
Co ×8 at 0.6814 0.3186 0.2532; neighbours 12 Co at 2.58–2.73 Å, 2 La at 2.98–3.05 Å
Co ×8 at 0.8999 0.1001 0.2895; neighbours 9 Co at 2.34–2.70 Å, 3 La at 3.28 Å
Co ×16 at 0.6393 0.0368 0.3200; neighbours 10 Co at 2.34–2.59 Å, 2 La at 3.06–3.25 Å
Co ×16 at 0.4296 0.2228 0.3741; neighbours 1 B at 2.06 Å, 10 Co at 2.41–2.99 Å, 2 La at 2.99 Å
B ×4 at 0.3778 0.3778 0.5000; neighbours 6 Co at 2.03–2.06 Å, 3 La at 2.88–3.13 Å
Volume 221.6 Å³ per formula unit, formation energy −142 kJ/mol

### Ti2CuGa
Space group Amm2 (No. 38), 8 atoms in the conventional cell
Cell: a = 3.969 Å, b = 3.014 Å, c = 10.294 Å
Ti ×2 at 0.5000 0.5000 0.0438; neighbours 4 Cu at 2.69 Å, 3 Ga at 2.71–2.86 Å, 8 Ti at 2.99–3.97 Å
Ti ×2 at 0.0000 0.0000 0.2036; neighbours 3 Cu at 2.66–2.91 Å, 4 Ga at 2.71 Å, 8 Ti at 2.99–3.97 Å
Ga ×2 at 0.5000 0.5000 0.3071; neighbours 2 Cu at 2.44 Å, 7 Ti at 2.71–2.86 Å, 2 Ga at 3.01 Å
Cu ×2 at 0.0000 0.0000 0.9454; neighbours 2 Ga at 2.44 Å, 7 Ti at 2.66–2.91 Å, 2 Cu at 3.01 Å
Volume 61.6 Å³ per formula unit, formation energy −104 kJ/mol

### Re3Os
Space group P6_3/mmc (No. 194), 8 atoms in the conventional cell
Cell: a = 5.511 Å, c = 4.390 Å
Re ×6 at 0.8342 0.1658 0.7500; neighbours 8 Re at 2.71–2.77 Å, 4 Os at 2.72–2.76 Å
Os ×2 at 0.6667 0.3333 0.2500; neighbours 12 Re at 2.72–2.76 Å
Volume 57.7 Å³ per formula unit, formation energy −25 kJ/mol
Same arrangement of atoms: CoPd3, YLu3, Mg3Fe, Ti3Te

### NdNi4Sn2
Space group I4/mcm (No. 140), 28 atoms in the conventional cell
Cell: a = 7.642 Å, c = 7.829 Å
Nd ×4 at 0.5000 0.5000 0.2500; neighbours 8 Ni at 3.04 Å, 8 Sn at 3.47 Å, 2 Nd at 3.91 Å
Ni ×16 at 0.6380 0.1380 0.6642; neighbours 5 Ni at 2.50–2.98 Å, 4 Sn at 2.53–2.64 Å, 2 Nd at 3.04 Å
Sn ×8 at 0.8399 0.3399 0.5000; neighbours 8 Ni at 2.53–2.64 Å, 1 Sn at 3.46 Å, 4 Nd at 3.47 Å
Volume 114.3 Å³ per formula unit, formation energy −339 kJ/mol
Same arrangement of atoms: SmNi4Sn2, CeNi4Sn2, PrNi4Sn2, CaNi4Sn2


# Crystal structures of V2P2O7 (±7 kJ/mol)

1) P2_1/c, 120.0 Å³ per formula unit, energy above the lowest 0.0 kJ/mol
   V: 6 O at 2.11–2.21 Å
   P: 4 O at 1.52–1.56 Å
   O: 1 to 2 P at 1.52–1.56 Å, 0 to 2 V at 2.11–2.21 Å
2) C2/m, 121.3 Å³ per formula unit, energy above the lowest 7.2 kJ/mol
   V: 6 O at 2.10–2.21 Å
   P: 4 O at 1.52–1.56 Å
   O: 1 to 2 P at 1.52–1.56 Å, 0 to 2 V at 2.10–2.21 Å
3) P4_1, 118.1 Å³ per formula unit, energy above the lowest 76.8 kJ/mol
   V: 6 O at 2.04–2.47 Å
   P: 4 O at 1.47–1.60 Å
   O: 1 to 2 P at 1.47–1.60 Å, 0 to 3 V at 2.04–2.47 Å


# Relaxed crystal structures (±0.03 eV per atom)

VP2O7
Space group P2_1/c (No. 14), 40 atoms in the conventional cell
Cell: a = 6.729 Å, b = 7.897 Å, c = 9.234 Å, β = 106.72 °
V ×4; neighbours 6 O at 1.84–2.01 Å
P ×4; neighbours 4 O at 1.49–1.60 Å
P ×4; neighbours 4 O at 1.50–1.59 Å
O ×4; neighbours 1 P at 1.50 Å, 1 V at 1.92 Å
O ×4; neighbours 1 P at 1.49 Å, 1 V at 2.01 Å
O ×4; neighbours 1 P at 1.55 Å, 1 V at 1.84 Å
O ×4; neighbours 2 P at 1.59 Å
O ×4; neighbours 1 P at 1.54 Å, 1 V at 1.87 Å
O ×4; neighbours 1 P at 1.52 Å, 1 V at 1.89 Å
O ×4; neighbours 1 P at 1.50 Å, 1 V at 1.95 Å
Volume 117.5 Å³ per formula unit, formation energy -24.43 eV per formula unit

VPO5
Space group Pnma (No. 62), 28 atoms in the conventional cell
Cell: a = 7.724 Å, b = 6.129 Å, c = 6.944 Å
V ×4; neighbours 6 O at 1.57–2.53 Å
P ×4; neighbours 4 O at 1.52–1.55 Å
O ×4; neighbours 1 P at 1.52 Å, 1 V at 1.91 Å
O ×8; neighbours 1 P at 1.52 Å, 1 V at 1.88 Å
O ×4; neighbours 2 V at 1.57–2.53 Å
O ×4; neighbours 1 P at 1.55 Å, 1 V at 1.84 Å
Volume 82.2 Å³ per formula unit, formation energy -16.91 eV per formula unit


# Relaxed crystal structure (±0.03 eV/atom)

### Li3V3P8O29
Space group P1 (No. 1), 86 atoms in the conventional cell
Cell: a = 9.446 Å, b = 9.568 Å, c = 14.261 Å, α = 87.82 °, β = 89.41 °, γ = 60.78 °
Li: neighbours 4 to 5 O at 1.85–2.46 Å
V: neighbours 6 O at 1.73–2.03 Å
P: neighbours 4 O at 1.45–1.62 Å
O: neighbours 1 to 2 P at 1.45–1.62 Å, 0 to 2 Li at 1.85–2.46 Å, 0 to 1 V at 1.73–2.03 Å
Volume 562.0 Å³ per formula unit, formation energy -2.353 eV/atom